Crystal structures (computed, from a machine-learned potential, ±0.05 eV per atom)

Pb6B4O13
Space group P2_1/c (No. 14), 92 atoms in the conventional cell
Cell: a = 7.427 Å, b = 13.572 Å, c = 15.080 Å, β = 117.24 °
B ×4 at 0.2359 0.0719 0.3813; neighbours 3 O at 1.36–1.38 Å
B ×4 at 0.9905 0.9325 0.8901; neighbours 3 O at 1.37–1.38 Å
B ×4 at 0.2913 0.9858 0.2532; neighbours 4 O at 1.45–1.49 Å
B ×4 at 0.9648 0.9807 0.2400; neighbours 4 O at 1.44–1.48 Å
Pb ×4 at 0.2406 0.0400 0.6146; neighbours 6 O at 2.26–2.89 Å
Pb ×4 at 0.4916 0.9446 0.1055; neighbours 7 O at 2.31–3.02 Å
Pb ×4 at 0.5943 0.2097 0.4955; neighbours 5 O at 2.20–3.07 Å
Pb ×4 at 0.8771 0.7836 0.0103; neighbours 5 O at 2.00–2.58 Å
Pb ×4 at 0.3653 0.7588 0.2496; neighbours 5 O at 2.19–2.86 Å
Pb ×4 at 0.8635 0.7598 0.2561; neighbours 4 O at 2.20–2.99 Å
O ×4 at 0.3007 0.1311 0.4639; neighbours 1 B at 1.37 Å, 3 Pb at 2.27–2.80 Å
O ×4 at 0.0655 0.8844 0.9794; neighbours 1 B at 1.37 Å, 2 Pb at 2.15–2.97 Å
O ×4 at 0.3730 0.0433 0.3481; neighbours 2 B at 1.38–1.49 Å, 2 Pb at 2.89–3.07 Å
O ×4 at 0.7843 0.9441 0.8324; neighbours 2 B at 1.38–1.49 Å, 1 Pb at 3.02 Å
O ×4 at 0.0375 0.0455 0.3291; neighbours 2 B at 1.36–1.48 Å, 1 Pb at 2.82 Å
O ×4 at 0.1218 0.9622 0.8543; neighbours 2 B at 1.37–1.48 Å, 1 Pb at 2.93 Å
O ×4 at 0.4544 0.9277 0.2532; neighbours 1 B at 1.45 Å, 3 Pb at 2.27–2.38 Å
O ×4 at 0.1303 0.9196 0.2452; neighbours 2 B at 1.45 Å, 2 Pb at 2.78–2.99 Å
O ×4 at 0.8034 0.9227 0.2418; neighbours 1 B at 1.44 Å, 3 Pb at 2.25–2.39 Å
O ×4 at 0.2151 0.2053 0.6232; neighbours 4 Pb at 2.09–2.86 Å
O ×4 at 0.5310 0.7714 0.1557; neighbours 4 Pb at 2.20–2.45 Å
O ×4 at 0.6132 0.6625 0.5006; neighbours 3 Pb at 2.03–2.60 Å
O ×4 at 0.8664 0.2854 0.8987; neighbours 3 Pb at 2.00–2.99 Å
Volume 337.9 Å³ per formula unit, formation energy −41.00 eV per formula unit

Lu3NiGa10
Space group Cm (No. 8), 28 atoms in the conventional cell
Cell: a = 15.372 Å, b = 4.129 Å, c = 9.767 Å, β = 127.69 °
Lu ×2 at 0.1814 0.5000 0.6664; neighbours 14 Ga at 2.97–3.56 Å, 1 Ni at 3.39 Å, 4 Lu at 3.90–4.44 Å
Lu ×2 at 0.8164 0.5000 0.3164; neighbours 14 Ga at 2.98–3.71 Å, 2 Ni at 3.11 Å, 4 Lu at 3.84–4.44 Å
Lu ×2 at 0.0008 0.0000 0.0059; neighbours 14 Ga at 2.98–3.58 Å, 2 Ni at 3.13 Å, 4 Lu at 3.84–4.13 Å
Ga ×2 at 0.8416 0.0000 0.5612; neighbours 1 Ni at 2.38 Å, 5 Ga at 2.58–2.90 Å, 4 Lu at 3.00–3.44 Å
Ga ×2 at 0.1551 0.0000 0.4102; neighbours 2 Ni at 2.35 Å, 4 Ga at 2.65–2.94 Å, 4 Lu at 3.07–3.12 Å
Ga ×2 at 0.8517 0.0000 0.1268; neighbours 6 Ga at 2.55–2.84 Å, 4 Lu at 3.04–3.56 Å
Ga ×2 at 0.1442 0.0000 0.8784; neighbours 6 Ga at 2.52–2.97 Å, 4 Lu at 3.13–3.39 Å
Ga ×2 at 0.0010 0.0000 0.4943; neighbours 8 Ga at 2.84–2.97 Å, 4 Lu at 3.01–3.05 Å
Ga ×2 at 0.0007 0.5000 0.2831; neighbours 1 Ni at 2.34 Å, 7 Ga at 2.59–2.92 Å, 4 Lu at 3.00–3.41 Å
Ga ×2 at 0.0074 0.5000 0.7132; neighbours 8 Ga at 2.53–2.93 Å, 4 Lu at 2.97–3.58 Å
Ga ×2 at 0.3471 0.0000 0.7241; neighbours 5 Ga at 2.41–2.65 Å, 5 Lu at 3.05–3.71 Å
Ga ×2 at 0.6602 0.0000 0.0642; neighbours 1 Ni at 2.30 Å, 4 Ga at 2.62–2.72 Å, 4 Lu at 2.98 Å
Ga ×2 at 0.3341 0.0000 0.9577; neighbours 5 Ga at 2.41–2.59 Å, 5 Lu at 3.09–3.68 Å
Ni ×2 at 0.6585 0.0000 0.2980; neighbours 5 Ga at 2.30–2.38 Å, 5 Lu at 3.11–3.39 Å
Volume 245.3 Å³ per formula unit, formation energy −7.12 eV per formula unit

TiMn2Ga
Space group Fm-3m (No. 225), 16 atoms in the conventional cell
Cell: a = 5.972 Å
Ti ×4 at 0.0000 0.0000 0.5000; neighbours 8 Mn at 2.59 Å, 6 Ga at 2.99 Å
Mn ×8 at 0.2500 0.7500 0.7500; neighbours 4 Ga at 2.59 Å, 4 Ti at 2.59 Å, 6 Mn at 2.99 Å
Ga ×4 at 0.5000 0.5000 0.0000; neighbours 8 Mn at 2.59 Å, 6 Ti at 2.99 Å
Volume 53.2 Å³ per formula unit, formation energy −1.20 eV per formula unit

Ho3InS6
Space group Pnnm (No. 58), 40 atoms in the conventional cell
Cell: a = 13.325 Å, b = 16.308 Å, c = 3.808 Å
Ho ×4 at 0.0395 0.2764 0.0000; neighbours 8 S at 2.76–2.88 Å
Ho ×4 at 0.2519 0.1073 0.0000; neighbours 8 S at 2.73–3.08 Å
Ho ×4 at 0.3120 0.3544 0.5000; neighbours 7 S at 2.70–2.88 Å
In ×2 at 0.0000 0.0000 0.5000; neighbours 6 S at 2.58–2.59 Å
In ×2 at 0.5000 0.0000 0.0000; neighbours 6 S at 2.43–2.69 Å
S ×4 at 0.4043 0.0869 0.5000; neighbours 2 In at 2.69 Å, 3 Ho at 2.80–2.86 Å
S ×4 at 0.3069 0.4796 0.0000; neighbours 1 In at 2.59 Å, 4 Ho at 2.79–2.93 Å
S ×4 at 0.1128 0.3829 0.5000; neighbours 1 In at 2.43 Å, 3 Ho at 2.70–2.76 Å
S ×4 at 0.1825 0.2134 0.5000; neighbours 5 Ho at 2.73–2.88 Å
S ×4 at 0.3881 0.2531 0.0000; neighbours 5 Ho at 2.72–2.99 Å
S ×4 at 0.0207 0.1052 0.0000; neighbours 2 In at 2.58 Å, 3 Ho at 2.80–3.08 Å
Volume 206.9 Å³ per formula unit, formation energy −19.91 eV per formula unit

CoS2O8
Space group R3 (No. 146), 99 atoms in the conventional cell
Cell: a = 8.263 Å, c = 22.098 Å
Co ×3 at 0.0000 0.0000 0.6377; neighbours 6 O at 1.91–2.05 Å
Co ×3 at 0.0000 0.0000 0.3466; neighbours 6 O at 1.87–2.14 Å
Co ×3 at 0.6667 0.3333 0.4907; neighbours 6 O at 1.92–2.05 Å
S ×9 at 0.6715 0.6232 0.5830; neighbours 4 O at 1.41–1.51 Å
S ×9 at 0.0331 0.6527 0.4144; neighbours 4 O at 1.44–1.51 Å
O ×9 at 0.3623 0.4860 0.3606; neighbours 1 S at 1.44 Å, 1 Co at 2.05 Å
O ×9 at 0.4847 0.5720 0.5696; neighbours 1 S at 1.41 Å
O ×9 at 0.7602 0.5587 0.5373; neighbours 1 S at 1.49 Å, 1 Co at 1.92 Å
O ×9 at 0.7981 0.8278 0.5875; neighbours 1 S at 1.48 Å, 1 Co at 1.91 Å
O ×9 at 0.8897 0.4689 0.4334; neighbours 1 S at 1.45 Å, 1 Co at 2.05 Å
O ×9 at 0.1700 0.7606 0.4641; neighbours 1 S at 1.51 Å
O ×9 at 0.9628 0.7851 0.4084; neighbours 1 S at 1.48 Å, 1 Co at 2.14 Å
O ×9 at 0.4533 0.1396 0.6436; neighbours 1 S at 1.51 Å, 1 Co at 1.87 Å
Volume 145.2 Å³ per formula unit, formation energy −12.43 eV per formula unit

SiO2
Space group I4_1/amd (No. 141), 96 atoms in the conventional cell, origin choice 2
Cell: a = 9.925 Å, c = 20.731 Å
Si ×32 at 0.3490 0.4117 0.1957; neighbours 4 O at 1.60 Å
O ×16 at 0.7830 0.2500 0.4569; neighbours 2 Si at 1.61 Å
O ×16 at 0.6481 0.2500 0.1994; neighbours 2 Si at 1.61 Å
O ×16 at 0.7205 0.0000 0.0000; neighbours 2 Si at 1.60 Å
O ×16 at 0.2954 0.0454 0.1250; neighbours 2 Si at 1.62 Å
Volume 63.8 Å³ per formula unit, formation energy −9.37 eV per formula unit

ThNb4O12
Space group I4/mmm (No. 139), 34 atoms in the conventional cell
Cell: a = 5.506 Å, c = 15.666 Å
Th ×2 at 0.5000 0.5000 0.0000; neighbours 12 O at 2.55–2.75 Å
Nb ×8 at 0.5000 0.0000 0.6281; neighbours 6 O at 1.91–2.01 Å
O ×4 at 0.0000 0.5000 0.7500; neighbours 2 Nb at 1.91 Å
O ×16 at 0.2639 0.2639 0.8873; neighbours 2 Nb at 1.96 Å, 1 Th at 2.55 Å
O ×4 at 0.5000 0.0000 0.5000; neighbours 2 Nb at 2.01 Å, 2 Th at 2.75 Å
Volume 237.4 Å³ per formula unit, formation energy −51.07 eV per formula unit

V17Mn3Si12
Space group Amm2 (No. 38), 64 atoms in the conventional cell
Cell: a = 13.177 Å, b = 13.177 Å, c = 4.703 Å
Mn ×2 at 0.5000 0.5000 0.0013; neighbours 2 Mn at 2.35 Å, 4 Si at 2.43 Å, 8 V at 2.92 Å
Mn ×2 at 0.0000 0.0000 0.4989; neighbours 10 V at 2.35–2.93 Å, 4 Si at 2.44 Å
Mn ×2 at 0.5000 0.0000 0.0011; neighbours 2 Mn at 2.35 Å, 4 Si at 2.43 Å, 8 V at 2.92 Å
V ×8 at 0.0999 0.6765 0.7461; neighbours 6 Si at 2.47–2.72 Å, 8 V at 2.63–3.12 Å, 1 Mn at 2.92 Å
V ×8 at 0.5988 0.6772 0.2514; neighbours 6 Si at 2.48–2.70 Å, 7 V at 2.60–3.13 Å, 2 Mn at 2.92 Å
V ×8 at 0.8230 0.9006 0.7523; neighbours 6 Si at 2.48–2.71 Å, 8 V at 2.62–3.13 Å, 1 Mn at 2.93 Å
V ×8 at 0.3233 0.9007 0.2502; neighbours 6 Si at 2.47–2.70 Å, 7 V at 2.62–3.12 Å, 2 Mn at 2.92 Å
V ×2 at 0.0000 0.5000 0.4987; neighbours 2 Mn at 2.35 Å, 4 Si at 2.47 Å, 8 V at 2.91 Å
Si ×8 at 0.7495 0.7495 0.0000; neighbours 2 Si at 2.35 Å, 8 V at 2.49 Å
Si ×4 at 0.8368 0.5000 0.7549; neighbours 1 Mn at 2.44 Å, 9 V at 2.47–2.71 Å
Si ×4 at 0.3389 0.5000 0.2515; neighbours 2 Mn at 2.43 Å, 8 V at 2.48–2.70 Å
Si ×4 at 0.0000 0.6633 0.2421; neighbours 1 Mn at 2.44 Å, 9 V at 2.47–2.72 Å
Si ×4 at 0.5000 0.6610 0.7513; neighbours 2 Mn at 2.43 Å, 8 V at 2.47–2.70 Å
Volume 408.3 Å³ per formula unit, formation energy −17.28 eV per formula unit